# Mixtures of solids and their lowest-energy products at 0 K (calculated)

2 TlCl + 2 PtCl2 → Pt + Tl2PtCl6   -1.11 ± 0.2 eV
MoCl6 + OsCl4: no products of lower energy found
3 RuTe2 + 4 Ce → 3 Ru + 2 Ce2Te3   -13.73 ± 0.5 eV

* * *

TiSe2 + 4 Na = Ti + 2 Na2Se
Formation energies (kJ/mol): TiSe2 -355.66; Na 0.00; Ti 0.00; Na2Se -367.12.
ΔE = 1×(0.00) + 2×(-367.12) − 1×(-355.66) − 4×(0.00) ≈ -379 ± 30 kJ/mol

Sb2Se3 + Np2Se5: no products of lower energy found

CrF3 + Lu = Cr + LuF3
Formation energies (kJ/mol): CrF3 -1148; Lu 0; Cr 0; LuF3 -1683.
ΔE = 1×(0) + 1×(-1683) − 1×(-1148) − 1×(0) = -535 ± 10 kJ/mol